# Relaxed crystal structures (computed, machine-learned potential, ±0.05 eV/atom)

MgSi
Space group P1 (No. 1), 12 atoms in the conventional cell
Cell: a = 4.381 Å, b = 5.374 Å, c = 10.310 Å, α = 99.16 °, β = 94.41 °, γ = 109.06 °
Mg ×1 at 0.1984 0.8042 0.0789
Mg ×1 at 0.4297 0.0561 0.7345
Mg ×1 at 0.0140 0.3878 0.5761
Mg ×1 at 0.2898 0.9127 0.4110
Mg ×1 at 0.7412 0.6787 0.8193
Mg ×1 at 0.8974 0.2637 0.2623
Si ×1 at 0.6729 0.7064 0.2341
Si ×1 at 0.1327 0.4048 0.8496
Si ×1 at 0.8503 0.1248 0.9953
Si ×1 at 0.4640 0.3574 0.0407
Si ×1 at 0.5002 0.4629 0.4118
Si ×1 at 0.8092 0.8406 0.5864
Volume 37.4 Å³ per formula unit, formation energy 0.039 eV/atom

---

Mg7Si4
Space group Cm (No. 8), 44 atoms in the conventional cell
Cell: a = 25.461 Å, b = 5.536 Å, c = 6.408 Å, β = 104.50 °
Mg ×2 at 0.4811 0.5000 0.5959
Mg ×2 at 0.4653 0.0000 0.8900
Mg ×2 at 0.4223 0.5000 0.0122
Mg ×2 at 0.4292 0.0000 0.3530
Mg ×2 at 0.5910 0.0000 0.1298
Mg ×2 at 0.3379 0.0000 0.9270
Mg ×2 at 0.1663 0.5000 0.7025
Mg ×2 at 0.2865 0.5000 0.6739
Mg ×2 at 0.5493 0.0000 0.6107
Mg ×2 at 0.1088 0.0000 0.4181
Mg ×2 at 0.1368 0.0000 0.9455
Mg ×2 at 0.2206 0.0000 0.6738
Mg ×2 at 0.3398 0.5000 0.2441
Mg ×2 at 0.2977 0.0000 0.3830
Si ×4 at 0.1937 0.7163 0.3172
Si ×4 at 0.5123 0.2828 0.2471
Si ×4 at 0.2455 0.2783 0.0285
Si ×4 at 0.3819 0.7250 0.6292
Volume 218.6 Å³ per formula unit, formation energy 0.048 eV/atom

---

Mg3Si2
Space group P-1 (No. 2), 20 atoms in the conventional cell
Cell: a = 4.997 Å, b = 5.754 Å, c = 13.596 Å, α = 97.76 °, β = 97.45 °, γ = 92.44 °
Mg ×2 at 0.4157 0.8998 0.8666
Mg ×2 at 0.0701 0.4195 0.8787
Mg ×1 at 0.0000 0.0000 0.0000
Mg ×2 at 0.5307 0.3835 0.7517
Mg ×2 at 0.9581 0.5141 0.6238
Mg ×2 at 0.4720 0.1010 0.3745
Mg ×1 at 0.0000 0.0000 0.5000
Si ×2 at 0.4104 0.6663 0.0465
Si ×2 at 0.0699 0.0695 0.7005
Si ×2 at 0.8782 0.7989 0.7974
Si ×2 at 0.4037 0.3683 0.5502
Volume 95.8 Å³ per formula unit, formation energy -0.011 eV/atom

---

Mg5Si6
Space group C2/m (No. 12), 22 atoms in the conventional cell
Cell: a = 16.001 Å, b = 3.956 Å, c = 6.371 Å, β = 101.03 °
Mg ×2 at 0.0000 0.5000 0.5000
Mg ×4 at 0.8282 0.5000 0.5406
Mg ×4 at 0.9072 0.5000 0.0687
Si ×4 at 0.5433 0.5000 0.1984
Si ×4 at 0.6983 0.5000 0.7733
Si ×4 at 0.6969 0.5000 0.1588
Volume 197.9 Å³ per formula unit, formation energy 0.163 eV/atom

# Relaxed crystal structures (±1.2 kcal/mol per atom)

### Mg2Si
Space group P-1 (No. 2), 12 atoms in the conventional cell
Cell: a = 6.170 Å, b = 6.239 Å, c = 7.644 Å, α = 73.54 °, β = 73.72 °, γ = 60.44 °
Mg ×2 at 0.2419 0.9889 0.5120; neighbours 3 Si at 2.68–2.76 Å, 8 Mg at 2.97–3.32 Å
Mg ×2 at 0.7853 0.0295 0.8748; neighbours 4 Si at 2.71–2.89 Å, 8 Mg at 3.04–3.51 Å
Mg ×2 at 0.2682 0.5199 0.9257; neighbours 4 Si at 2.77–2.83 Å, 7 Mg at 3.12–3.47 Å
Mg ×2 at 0.7369 0.4919 0.5554; neighbours 3 Si at 2.76–2.85 Å, 8 Mg at 3.11–3.41 Å
Si ×2 at 0.5075 0.1541 0.2075; neighbours 1 Si at 2.48 Å, 7 Mg at 2.68–2.84 Å
Si ×2 at 0.1176 0.2629 0.7825; neighbours 1 Si at 2.48 Å, 7 Mg at 2.76–2.89 Å
Volume 60.5 Å³ per formula unit, formation energy 0 kcal/mol

---

### MgSi
Space group C2/m (No. 12), 24 atoms in the conventional cell
Cell: a = 11.667 Å, b = 3.886 Å, c = 9.992 Å, β = 99.09 °
Mg ×4 at 0.9267 0.0000 0.3684; neighbours 5 Si at 2.61–2.74 Å, 7 Mg at 2.90–3.49 Å
Mg ×4 at 0.5049 0.0000 0.8498; neighbours 3 Si at 2.83–2.94 Å, 3 Mg at 3.02–3.12 Å
Mg ×4 at 0.7844 0.0000 0.6506; neighbours 6 Si at 2.70–3.01 Å, 4 Mg at 3.12–3.49 Å
Si ×4 at 0.7788 0.0000 0.1429; neighbours 3 Si at 2.42–2.52 Å, 3 Mg at 2.61–3.01 Å
Si ×4 at 0.8534 0.0000 0.9297; neighbours 3 Si at 2.42–2.52 Å, 3 Mg at 2.78–2.83 Å
Si ×4 at 0.5871 0.0000 0.4411; neighbours 1 Si at 2.50 Å, 8 Mg at 2.70–2.94 Å
Volume 37.3 Å³ per formula unit, formation energy 3 kcal/mol

---

### Mg5Si9
Space group P1 (No. 1), 28 atoms in the conventional cell
Cell: a = 6.765 Å, b = 7.173 Å, c = 12.429 Å, α = 89.53 °, β = 84.71 °, γ = 62.76 °
Mg ×1 at 0.5969 0.0090 0.2877; neighbours 5 Si at 2.72–2.81 Å, 4 Mg at 3.25–3.41 Å
Mg ×1 at 0.7491 0.9572 0.5910; neighbours 6 Si at 2.70–3.10 Å, 2 Mg at 2.99–3.24 Å
Mg ×1 at 0.1903 0.3290 0.4714; neighbours 4 Si at 2.59–3.05 Å, 3 Mg at 3.00–3.35 Å
Mg ×1 at 0.7437 0.5545 0.6515; neighbours 5 Si at 2.68–3.02 Å, 4 Mg at 2.99–3.33 Å
Mg ×1 at 0.7756 0.3008 0.4275; neighbours 6 Si at 2.63–3.15 Å, 5 Mg at 3.00–3.50 Å
Mg ×1 at 0.3343 0.7911 0.5121; neighbours 6 Si at 2.73–3.06 Å, 2 Mg at 3.18–3.50 Å
Mg ×1 at 0.5480 0.9202 0.9127; neighbours 7 Si at 2.66–3.14 Å, 2 Mg at 3.11–3.15 Å
Mg ×1 at 0.3536 0.8243 0.1344; neighbours 7 Si at 2.80–3.13 Å, 3 Mg at 3.11–3.27 Å
Mg ×1 at 0.9866 0.4990 0.8968; neighbours 5 Si at 2.63–2.98 Å, 2 Mg at 3.11–3.19 Å
Mg ×1 at 0.0088 0.6506 0.1337; neighbours 7 Si at 2.70–3.07 Å, 3 Mg at 3.11–3.25 Å
Si ×1 at 0.2691 0.7473 0.8324; neighbours 4 Si at 2.33–2.41 Å, 1 Mg at 2.93 Å
Si ×1 at 0.4870 0.3658 0.0829; neighbours 4 Si at 2.34–2.42 Å, 2 Mg at 2.94–3.04 Å
Si ×1 at 0.0007 0.1376 0.6465; neighbours 2 Si at 2.42–2.44 Å, 4 Mg at 2.68–3.05 Å
Si ×1 at 0.1207 0.7380 0.3482; neighbours 3 Si at 2.34–2.40 Å, 2 Mg at 2.73–2.98 Å
Si ×1 at 0.1265 0.6019 0.7035; neighbours 3 Si at 2.39–2.50 Å, 3 Mg at 2.72–3.10 Å
Si ×1 at 0.0056 0.2514 0.1905; neighbours 4 Si at 2.34–2.43 Å, 3 Mg at 2.92–3.15 Å
Si ×1 at 0.4094 0.2516 0.7574; neighbours 4 Si at 2.38–2.50 Å, 3 Mg at 2.91–2.97 Å
Si ×1 at 0.7018 0.5852 0.2597; neighbours 3 Si at 2.38–2.45 Å, 4 Mg at 2.70–2.82 Å
Si ×1 at 0.7565 0.2027 0.8142; neighbours 4 Si at 2.38–2.46 Å, 1 Mg at 3.14 Å
Si ×1 at 0.1755 0.0431 0.3357; neighbours 2 Si at 2.36–2.38 Å, 5 Mg at 2.63–2.82 Å
Si ×1 at 0.8336 0.0717 0.1147; neighbours 3 Si at 2.34–2.39 Å, 2 Mg at 2.71 Å
Si ×1 at 0.9296 0.9299 0.9372; neighbours 3 Si at 2.33–2.39 Å, 3 Mg at 2.66–3.07 Å
Si ×1 at 0.3697 0.9522 0.7075; neighbours 3 Si at 2.38–2.42 Å, 4 Mg at 2.78–2.88 Å
Si ×1 at 0.4435 0.4442 0.2749; neighbours 3 Si at 2.34–2.42 Å, 3 Mg at 2.81–3.07 Å
Si ×1 at 0.2385 0.2426 0.0363; neighbours 2 Si at 2.34 Å, 4 Mg at 2.63–3.01 Å
Si ×1 at 0.5740 0.5269 0.9289; neighbours 3 Si at 2.37–2.46 Å, 3 Mg at 2.70–3.13 Å
Si ×1 at 0.8140 0.6806 0.4242; neighbours 2 Si at 2.40–2.45 Å, 6 Mg at 2.74–3.06 Å
Si ×1 at 0.4567 0.3917 0.5867; neighbours 2 Si at 2.39 Å, 5 Mg at 2.59–2.86 Å
Volume 266.8 Å³ per formula unit, formation energy 39 kcal/mol